Relaxed crystal structures (computed, ±1.2 kcal/mol per atom)

### NaV10O15
Space group P1 (No. 1), 52 atoms in the conventional cell
Cell: a = 7.629 Å, b = 7.654 Å, c = 9.385 Å, α = 89.10 °, β = 89.65 °, γ = 81.69 °
Na ×1; neighbours 7 O at 2.53–3.04 Å
Na ×1; neighbours 7 O at 2.60–2.99 Å
V ×1; neighbours 6 O at 1.96–2.18 Å
V ×1; neighbours 6 O at 1.88–2.23 Å
V ×1; neighbours 6 O at 1.96–2.06 Å, 3 V at 2.67–2.85 Å
V ×1; neighbours 6 O at 1.96–2.15 Å, 4 V at 2.40–2.71 Å
V ×1; neighbours 6 O at 1.96–2.04 Å, 2 V at 2.54–2.84 Å
V ×1; neighbours 6 O at 1.95–2.06 Å, 2 V at 2.54–2.85 Å
V ×1; neighbours 6 O at 1.91–2.15 Å, 1 V at 2.85 Å
V ×1; neighbours 6 O at 1.97–2.21 Å, 2 V at 2.63–2.69 Å
V ×1; neighbours 6 O at 1.92–2.15 Å
V ×1; neighbours 6 O at 1.90–2.16 Å
V ×1; neighbours 6 O at 1.90–2.16 Å, 1 V at 2.85 Å
V ×1; neighbours 6 O at 1.91–2.15 Å
V ×1; neighbours 6 O at 1.97–2.20 Å, 2 V at 2.71–2.78 Å
V ×1; neighbours 6 O at 1.90–2.16 Å
V ×1; neighbours 6 O at 1.97–2.04 Å, 2 V at 2.49–2.85 Å
V ×1; neighbours 6 O at 1.97–2.04 Å, 3 V at 2.63–2.85 Å
V ×1; neighbours 6 O at 1.97–2.13 Å, 4 V at 2.40–2.78 Å
V ×1; neighbours 6 O at 1.95–2.04 Å, 2 V at 2.49–2.84 Å
V ×1; neighbours 6 O at 1.89–2.22 Å
V ×1; neighbours 6 O at 1.97–2.18 Å
O ×1; neighbours 3 V at 1.88–1.98 Å
O ×1; neighbours 4 V at 1.97–2.06 Å, 1 Na at 2.90 Å
O ×1; neighbours 4 V at 1.98–2.06 Å, 1 Na at 2.92 Å
O ×1; neighbours 4 V at 1.96–2.03 Å
O ×1; neighbours 4 V at 1.96–2.04 Å
O ×1; neighbours 4 V at 1.99–2.03 Å
O ×1; neighbours 4 V at 1.97–2.01 Å
O ×1; neighbours 3 V at 1.90–1.98 Å, 1 Na at 2.61 Å
O ×1; neighbours 4 V at 1.96–2.10 Å
O ×1; neighbours 4 V at 1.97–2.15 Å
O ×1; neighbours 4 V at 1.95–2.05 Å
O ×1; neighbours 4 V at 2.00–2.03 Å
O ×1; neighbours 4 V at 1.96–2.11 Å, 1 Na at 2.98 Å
O ×1; neighbours 4 V at 1.95–2.12 Å, 1 Na at 3.04 Å
O ×1; neighbours 6 V at 2.15–2.21 Å
O ×1; neighbours 6 V at 2.15–2.23 Å
O ×1; neighbours 4 V at 1.96–2.10 Å, 1 Na at 2.85 Å
O ×1; neighbours 4 V at 1.95–2.11 Å
O ×1; neighbours 4 V at 1.98–2.13 Å, 1 Na at 2.66 Å
O ×1; neighbours 4 V at 1.99–2.13 Å, 1 Na at 2.66 Å
O ×1; neighbours 4 V at 1.97–2.05 Å, 1 Na at 2.69 Å
O ×1; neighbours 4 V at 2.02–2.07 Å, 1 Na at 2.54 Å
O ×1; neighbours 3 V at 1.90–1.97 Å, 1 Na at 2.99 Å
O ×1; neighbours 4 V at 1.99–2.03 Å
O ×1; neighbours 4 V at 1.97–2.03 Å
O ×1; neighbours 4 V at 1.97–2.02 Å, 1 Na at 2.60 Å
O ×1; neighbours 4 V at 1.98–2.04 Å, 1 Na at 2.94 Å
O ×1; neighbours 4 V at 1.97–2.04 Å
O ×1; neighbours 4 V at 1.96–2.04 Å
O ×1; neighbours 3 V at 1.89–2.01 Å, 1 Na at 2.53 Å
Volume 271.1 Å³ per formula unit, formation energy -1484 kcal/mol

---

### TlBTe2
Space group I-4m2 (No. 119), 8 atoms in the conventional cell
Cell: a = 3.732 Å, c = 14.221 Å
Tl ×2; neighbours 8 Te at 3.43 Å
B ×2; neighbours 4 Te at 2.31 Å
Te ×4; neighbours 2 B at 2.31 Å, 4 Tl at 3.43 Å
Volume 99.0 Å³ per formula unit, formation energy 15 kcal/mol

---

### SmNi4Si
Space group Cmmm (No. 65), 12 atoms in the conventional cell
Cell: a = 5.086 Å, b = 8.198 Å, c = 3.947 Å
Sm ×2; neighbours 14 Ni at 2.80–3.12 Å, 4 Si at 3.22 Å, 6 Sm at 3.95–4.82 Å
Si ×2; neighbours 8 Ni at 2.36–2.41 Å, 4 Sm at 3.22 Å
Ni ×4; neighbours 2 Si at 2.36 Å, 7 Ni at 2.47–2.95 Å, 3 Sm at 2.80–2.86 Å
Ni ×4; neighbours 2 Si at 2.41 Å, 6 Ni at 2.47–2.54 Å, 4 Sm at 3.12 Å
Volume 82.3 Å³ per formula unit, formation energy -79 kcal/mol

---

### Mg5Sc
Space group R32 (No. 155), 18 atoms in the conventional cell
Cell: a = 5.492 Å, c = 15.911 Å
Mg ×9; neighbours 10 Mg at 3.14–3.25 Å, 2 Sc at 3.21 Å
Mg ×6; neighbours 3 Sc at 3.17 Å, 9 Mg at 3.17–3.25 Å
Sc ×3; neighbours 12 Mg at 3.17–3.21 Å
Volume 138.5 Å³ per formula unit, formation energy 3 kcal/mol

---

### Sr5Cr3F19
Space group P1 (No. 1), 54 atoms in the conventional cell
Cell: a = 7.216 Å, b = 10.667 Å, c = 10.688 Å, α = 83.41 °, β = 70.62 °, γ = 70.35 °
Sr ×1; neighbours 9 F at 2.36–3.09 Å
Sr ×1; neighbours 10 F at 2.39–2.90 Å
Sr ×1; neighbours 11 F at 2.43–3.23 Å
Sr ×1; neighbours 9 F at 2.37–3.06 Å
Sr ×1; neighbours 11 F at 2.35–3.16 Å
Sr ×1; neighbours 9 F at 2.35–3.22 Å
Sr ×1; neighbours 11 F at 2.41–3.14 Å
Sr ×1; neighbours 10 F at 2.45–2.92 Å
Sr ×1; neighbours 9 F at 2.30–2.99 Å
Sr ×1; neighbours 9 F at 2.41–3.17 Å
Cr ×1; neighbours 6 F at 1.86–1.94 Å
Cr ×1; neighbours 6 F at 1.88–1.91 Å
Cr ×1; neighbours 6 F at 1.88–1.93 Å
Cr ×1; neighbours 6 F at 1.84–1.95 Å
Cr ×1; neighbours 6 F at 1.88–1.93 Å
Cr ×1; neighbours 6 F at 1.89–1.92 Å
F ×1; neighbours 1 Cr at 1.90 Å, 2 Sr at 2.41–2.67 Å
F ×1; neighbours 1 Cr at 1.87 Å, 3 Sr at 2.56–3.04 Å
F ×1; neighbours 1 Cr at 1.88 Å, 3 Sr at 2.45–2.67 Å
F ×1; neighbours 4 Sr at 2.39–2.82 Å
F ×1; neighbours 1 Cr at 1.90 Å, 2 Sr at 2.50–2.53 Å
F ×1; neighbours 1 Cr at 1.89 Å, 3 Sr at 2.51–3.14 Å
F ×1; neighbours 1 Cr at 1.91 Å, 2 Sr at 2.46–2.63 Å
F ×1; neighbours 1 Cr at 1.86 Å, 2 Sr at 2.48–2.69 Å
F ×1; neighbours 1 Cr at 1.90 Å, 3 Sr at 2.60–2.99 Å
F ×1; neighbours 1 Cr at 1.91 Å, 3 Sr at 2.47–2.76 Å
F ×1; neighbours 1 Cr at 1.88 Å, 2 Sr at 2.43–3.06 Å
F ×1; neighbours 1 Cr at 1.89 Å, 2 Sr at 2.41–2.59 Å
F ×1; neighbours 1 Cr at 1.93 Å, 3 Sr at 2.45–2.82 Å
F ×1; neighbours 1 Cr at 1.90 Å, 3 Sr at 2.62–2.94 Å
F ×1; neighbours 1 Cr at 1.92 Å, 3 Sr at 2.50–3.16 Å
F ×1; neighbours 1 Cr at 1.90 Å, 2 Sr at 2.50–2.53 Å
F ×1; neighbours 1 Cr at 1.89 Å, 3 Sr at 2.51–2.67 Å
F ×1; neighbours 4 Sr at 2.35–2.86 Å
F ×1; neighbours 4 Sr at 2.35–2.92 Å
F ×1; neighbours 1 Cr at 1.88 Å, 3 Sr at 2.45–2.85 Å
F ×1; neighbours 1 Cr at 1.90 Å, 2 Sr at 2.49–2.54 Å
F ×1; neighbours 1 Cr at 1.90 Å, 2 Sr at 2.46–2.57 Å
F ×1; neighbours 1 Cr at 1.93 Å, 3 Sr at 2.47–2.86 Å
F ×1; neighbours 1 Cr at 1.90 Å, 2 Sr at 2.48–2.65 Å
F ×1; neighbours 1 Cr at 1.88 Å, 3 Sr at 2.64–3.22 Å
F ×1; neighbours 1 Cr at 1.89 Å, 3 Sr at 2.51–3.17 Å
F ×1; neighbours 1 Cr at 1.92 Å, 3 Sr at 2.44–2.71 Å
F ×1; neighbours 1 Cr at 1.91 Å, 3 Sr at 2.64–2.90 Å
F ×1; neighbours 1 Cr at 1.84 Å, 2 Sr at 2.36–3.14 Å
F ×1; neighbours 1 Cr at 1.90 Å, 2 Sr at 2.46–2.67 Å
F ×1; neighbours 1 Cr at 1.89 Å, 2 Sr at 2.42–2.78 Å
F ×1; neighbours 1 Cr at 1.89 Å, 2 Sr at 2.50–2.54 Å
F ×1; neighbours 4 Sr at 2.30–3.23 Å
F ×1; neighbours 1 Cr at 1.89 Å, 3 Sr at 2.43–2.73 Å
F ×1; neighbours 2 Cr at 1.91 Å, 1 Sr at 3.02 Å
F ×1; neighbours 2 Cr at 1.94 Å, 2 Sr at 2.63–3.16 Å
F ×1; neighbours 1 Cr at 1.90 Å, 2 Sr at 2.44–2.63 Å
F ×1; neighbours 1 Cr at 1.84 Å, 1 Sr at 2.37 Å
Volume 365.4 Å³ per formula unit, formation energy -2299 kcal/mol

---

### Ti6Ir7Al16
Space group Fm-3m (No. 225), 116 atoms in the conventional cell
Cell: a = 12.054 Å
Ti ×24; neighbours 8 Al at 2.71–3.16 Å, 4 Ti at 3.07 Å, 4 Ir at 3.13 Å
Al ×32; neighbours 4 Ir at 2.51–2.64 Å, 6 Al at 2.75–2.90 Å, 3 Ti at 3.16 Å
Al ×32; neighbours 3 Ir at 2.47 Å, 3 Ti at 2.71 Å, 3 Al at 2.75 Å
Ir ×4; neighbours 8 Al at 2.51 Å
Ir ×24; neighbours 8 Al at 2.47–2.64 Å, 4 Ti at 3.13 Å
Volume 437.9 Å³ per formula unit, formation energy -515 kcal/mol

---

### TlH2PO4
Space group P-1 (No. 2), 64 atoms in the conventional cell
Cell: a = 6.536 Å, b = 8.994 Å, c = 14.814 Å, α = 107.35 °, β = 91.61 °, γ = 90.20 °
Tl ×2; neighbours 5 O at 2.74–2.99 Å
Tl ×2; neighbours 6 O at 2.81–2.99 Å
Tl ×2; neighbours 6 O at 2.63–3.13 Å
Tl ×2; neighbours 4 O at 2.66–2.87 Å
P ×2; neighbours 4 O at 1.51–1.58 Å
P ×2; neighbours 4 O at 1.50–1.58 Å
P ×2; neighbours 4 O at 1.51–1.58 Å
P ×2; neighbours 4 O at 1.51–1.58 Å
H ×2; neighbours 1 O at 1.01 Å
H ×2; neighbours 1 O at 1.00 Å
H ×2; neighbours 1 O at 1.01 Å
H ×2; neighbours 1 O at 1.01 Å
H ×2; neighbours 1 O at 1.00 Å
H ×2; neighbours 1 O at 1.01 Å
H ×2; neighbours 1 O at 1.00 Å
H ×2; neighbours 1 O at 1.00 Å
O ×2; neighbours 1 H at 1.01 Å, 1 P at 1.58 Å, 1 Tl at 2.91 Å
O ×2; neighbours 1 P at 1.51 Å, 2 Tl at 2.77–2.99 Å
O ×2; neighbours 1 H at 1.00 Å, 1 P at 1.57 Å
O ×2; neighbours 1 P at 1.51 Å, 2 Tl at 2.81–2.86 Å
O ×2; neighbours 1 P at 1.51 Å, 1 Tl at 2.63 Å
O ×2; neighbours 1 H at 1.00 Å, 1 P at 1.58 Å, 1 Tl at 2.99 Å
O ×2; neighbours 1 P at 1.50 Å, 1 Tl at 2.82 Å
O ×2; neighbours 1 H at 1.00 Å, 1 P at 1.58 Å, 1 Tl at 2.97 Å
O ×2; neighbours 1 P at 1.51 Å, 1 Tl at 2.66 Å
O ×2; neighbours 1 H at 1.00 Å, 1 P at 1.58 Å, 1 Tl at 2.85 Å
O ×2; neighbours 1 P at 1.51 Å, 2 Tl at 2.82–2.92 Å
O ×2; neighbours 1 H at 1.01 Å, 1 P at 1.57 Å, 1 Tl at 2.98 Å
O ×2; neighbours 1 H at 1.01 Å, 1 P at 1.58 Å, 1 Tl at 2.93 Å
O ×2; neighbours 1 P at 1.51 Å, 2 Tl at 2.78–2.82 Å
O ×2; neighbours 1 H at 1.01 Å, 1 P at 1.57 Å, 2 Tl at 3.12–3.13 Å
O ×2; neighbours 1 P at 1.51 Å, 2 Tl at 2.74–2.87 Å
Volume 103.9 Å³ per formula unit, formation energy -317 kcal/mol

---

### Li3Sm2B3O9
Space group P2_1/c (No. 14), 68 atoms in the conventional cell
Cell: a = 5.673 Å, b = 13.975 Å, c = 9.202 Å, β = 112.87 °
Li ×4; neighbours 4 O at 1.95–2.09 Å
Li ×4; neighbours 4 O at 1.89–2.07 Å
Li ×4; neighbours 5 O at 1.99–2.24 Å
Sm ×4; neighbours 9 O at 2.36–2.69 Å
Sm ×4; neighbours 9 O at 2.36–2.86 Å
B ×4; neighbours 3 O at 1.36 Å
B ×4; neighbours 3 O at 1.37 Å
B ×4; neighbours 3 O at 1.36 Å
O ×4; neighbours 1 B at 1.36 Å, 3 Li at 1.91–2.21 Å, 2 Sm at 2.69–2.86 Å
O ×4; neighbours 1 B at 1.38 Å, 3 Sm at 2.41–2.51 Å
O ×4; neighbours 1 B at 1.37 Å, 2 Li at 1.89–1.96 Å, 1 Sm at 2.36 Å
O ×4; neighbours 1 B at 1.38 Å, 1 Li at 1.95 Å, 2 Sm at 2.39 Å
O ×4; neighbours 1 B at 1.37 Å, 1 Li at 1.99 Å, 2 Sm at 2.36–2.50 Å
O ×4; neighbours 1 B at 1.38 Å, 2 Li at 2.07–2.24 Å, 2 Sm at 2.51–2.55 Å
O ×4; neighbours 1 B at 1.38 Å, 1 Li at 1.99 Å, 2 Sm at 2.42–2.45 Å
O ×4; neighbours 1 B at 1.36 Å, 2 Li at 2.03–2.20 Å, 2 Sm at 2.55–2.67 Å
O ×4; neighbours 1 B at 1.37 Å, 1 Li at 1.90 Å, 2 Sm at 2.41–2.49 Å
Volume 168.1 Å³ per formula unit, formation energy -1190 kcal/mol